# Relaxed crystal structures (computed, ±0.7 kcal/mol per atom)

Ba3Ti20O40
Space group Cm (No. 8), 126 atoms in the conventional cell
Cell: a = 14.050 Å, b = 14.735 Å, c = 9.838 Å, β = 132.71 °
Ba ×4 at 0.5013 0.8649 0.0022; neighbours 10 O at 2.73–3.19 Å
Ba ×2 at 0.0013 0.0000 0.0003; neighbours 10 O at 2.93–3.06 Å
Ti ×4 at 0.8378 0.0962 0.1834; neighbours 6 O at 1.93–2.04 Å, 1 Ti at 2.84 Å
Ti ×2 at 0.8467 0.0000 0.5070; neighbours 6 O at 1.90–2.01 Å
Ti ×4 at 0.6375 0.2971 0.4581; neighbours 6 O at 1.85–2.08 Å
Ti ×2 at 0.3476 0.0000 0.1855; neighbours 6 O at 1.93–2.09 Å
Ti ×4 at 0.6437 0.0957 0.4757; neighbours 6 O at 1.91–2.10 Å, 1 Ti at 2.82 Å
Ti ×4 at 0.3282 0.1983 0.1823; neighbours 6 O at 1.87–2.08 Å
Ti ×4 at 0.6734 0.2026 0.8212; neighbours 6 O at 1.88–2.05 Å
Ti ×4 at 0.3539 0.0960 0.5230; neighbours 6 O at 1.94–2.07 Å, 1 Ti at 2.83 Å
Ti ×2 at 0.6538 0.0000 0.8169; neighbours 6 O at 1.92–2.01 Å
Ti ×4 at 0.3606 0.2974 0.5422; neighbours 6 O at 1.87–2.04 Å
Ti ×2 at 0.1517 0.0000 0.4918; neighbours 6 O at 1.90–2.01 Å
Ti ×4 at 0.1615 0.0956 0.8167; neighbours 6 O at 1.94–2.08 Å, 1 Ti at 2.82 Å
O ×2 at 0.9658 0.0000 0.2748; neighbours 3 Ti at 1.95 Å, 1 Ba at 3.06 Å
O ×4 at 0.7073 0.7994 0.0573; neighbours 3 Ti at 1.95–2.04 Å, 1 Ba at 2.73 Å
O ×2 at 0.6982 0.0000 0.0557; neighbours 3 Ti at 1.98–2.02 Å, 2 Ba at 3.15 Å
O ×4 at 0.8500 0.8989 0.3908; neighbours 3 Ti at 1.90–2.04 Å
O ×2 at 0.6577 0.0000 0.3427; neighbours 3 Ti at 1.96–2.02 Å, 2 Ba at 3.17 Å
O ×4 at 0.6631 0.2027 0.3555; neighbours 3 Ti at 1.89–2.10 Å, 1 Ba at 2.74 Å
O ×4 at 0.8372 0.9023 0.6401; neighbours 3 Ti at 1.96–2.01 Å, 1 Ba at 2.98 Å
O ×4 at 0.4620 0.8913 0.2694; neighbours 3 Ti at 1.91–2.01 Å, 1 Ba at 3.06 Å
O ×4 at 0.4584 0.2993 0.2765; neighbours 3 Ti at 1.85–2.03 Å
O ×4 at 0.2051 0.1006 0.0549; neighbours 3 Ti at 1.92–2.09 Å, 1 Ba at 2.93 Å
O ×4 at 0.6493 0.7979 0.6083; neighbours 3 Ti at 1.88–2.01 Å
O ×2 at 0.6485 0.0000 0.6171; neighbours 3 Ti at 1.92–1.95 Å
O ×2 at 0.3517 0.0000 0.3855; neighbours 3 Ti at 1.93 Å
O ×4 at 0.3517 0.7977 0.3935; neighbours 3 Ti at 1.87–2.01 Å
O ×4 at 0.7902 0.0968 0.9398; neighbours 3 Ti at 1.97–2.01 Å, 1 Ba at 2.97 Å
O ×4 at 0.5420 0.2972 0.7227; neighbours 3 Ti at 1.87–2.02 Å
O ×4 at 0.5408 0.1021 0.7296; neighbours 3 Ti at 1.92–2.05 Å, 1 Ba at 3.12 Å
O ×4 at 0.1634 0.9023 0.3603; neighbours 3 Ti at 1.98–2.01 Å, 1 Ba at 2.98 Å
O ×4 at 0.3389 0.2017 0.6466; neighbours 3 Ti at 1.89–2.08 Å, 1 Ba at 2.75 Å
O ×2 at 0.3419 0.0000 0.6573; neighbours 3 Ti at 1.97–2.02 Å, 2 Ba at 3.19 Å
O ×4 at 0.1493 0.8988 0.6086; neighbours 3 Ti at 1.90–2.03 Å
O ×2 at 0.3011 0.0000 0.9437; neighbours 3 Ti at 1.99–2.02 Å, 2 Ba at 3.16 Å
O ×4 at 0.2937 0.7984 0.9409; neighbours 3 Ti at 1.88–2.08 Å, 1 Ba at 2.73 Å
O ×2 at 0.0334 0.0000 0.7227; neighbours 3 Ti at 1.95 Å, 1 Ba at 3.05 Å
Volume 748.3 Å³ per formula unit, formation energy -4799 kcal/mol

---

Ba4Ti3O10
Space group Fmm2 (No. 42), 68 atoms in the conventional cell
Cell: a = 5.658 Å, b = 29.035 Å, c = 5.676 Å
Ba ×8 at 0.5000 0.4322 0.9943; neighbours 12 O at 2.76–2.92 Å
Ba ×8 at 0.5000 0.2983 0.9957; neighbours 9 O at 2.72–2.90 Å
Ti ×4 at 0.0000 0.5000 0.9795; neighbours 6 O at 1.86–2.15 Å
Ti ×8 at 0.5000 0.1374 0.9824; neighbours 6 O at 1.88–2.13 Å
O ×8 at 0.0000 0.2961 0.0068; neighbours 1 Ti at 1.94 Å, 5 Ba at 2.74–2.90 Å
O ×8 at 0.5000 0.0681 0.0082; neighbours 2 Ti at 1.98–2.02 Å, 4 Ba at 2.76–2.92 Å
O ×8 at 0.2451 0.5000 0.7609; neighbours 2 Ti at 1.86–2.15 Å, 4 Ba at 2.78–2.84 Å
O ×16 at 0.2458 0.1370 0.2585; neighbours 2 Ti at 1.88–2.13 Å, 4 Ba at 2.72–2.87 Å
Volume 233.1 Å³ per formula unit, formation energy -1332 kcal/mol